## Relaxed crystal structures (calculated, ±1.2 kcal/mol per atom)

### Ho2IrCu
Space group Fm-3m (No. 225), 16 atoms in the conventional cell
Cell: a = 6.788 Å
Ho ×8 at 0.2500 0.2500 0.7500; neighbours 4 Ir at 2.94 Å, 4 Cu at 2.94 Å, 18 Ho at 3.39–4.80 Å
Cu ×4 at 0.0000 0.0000 0.0000; neighbours 8 Ho at 2.94 Å, 6 Ir at 3.39 Å
Ir ×4 at 0.5000 0.0000 0.0000; neighbours 8 Ho at 2.94 Å, 6 Cu at 3.39 Å
Volume 78.2 Å³ per formula unit, formation energy -57 kcal/mol

### KCuHo2Mo4O16
Space group C2/c (No. 15), 96 atoms in the conventional cell
Cell: a = 5.191 Å, b = 12.476 Å, c = 19.438 Å, β = 93.09 °
K ×4 at 0.5000 0.4693 0.7500; neighbours 10 O at 2.66–3.17 Å
Ho ×8 at 0.5015 0.3531 0.9684; neighbours 8 O at 2.27–2.44 Å
Cu ×4 at 0.5000 0.1882 0.7500; neighbours 4 O at 2.06 Å
Mo ×8 at 0.5153 0.0617 0.5913; neighbours 5 O at 1.73–2.52 Å
Mo ×8 at 0.9935 0.2570 0.8537; neighbours 4 O at 1.74–1.85 Å
O ×8 at 0.2617 0.4823 0.4635; neighbours 1 Mo at 1.83 Å, 2 Ho at 2.38–2.40 Å
O ×8 at 0.6627 0.1699 0.5422; neighbours 1 Mo at 1.84 Å, 2 Ho at 2.35–2.44 Å
O ×8 at 0.1134 0.4130 0.3301; neighbours 1 Mo at 1.73 Å, 1 Cu at 2.06 Å, 1 K at 2.99 Å
O ×8 at 0.2464 0.1519 0.1312; neighbours 1 Mo at 1.78 Å, 1 Ho at 2.27 Å, 1 K at 3.09 Å
O ×8 at 0.2750 0.2036 0.2876; neighbours 1 Mo at 1.74 Å, 1 Cu at 2.07 Å, 1 K at 2.67 Å
O ×8 at 0.2755 0.0496 0.3990; neighbours 1 Mo at 1.77 Å, 1 Ho at 2.35 Å, 1 K at 3.17 Å
O ×8 at 0.6794 0.2633 0.0668; neighbours 1 Mo at 1.85 Å, 2 Ho at 2.33–2.36 Å
O ×8 at 0.8695 0.1370 0.6710; neighbours 2 Mo at 1.74–2.52 Å, 1 K at 2.66 Å
Volume 314.2 Å³ per formula unit, formation energy -1340 kcal/mol

### K2Cu4Ho4S9
Space group C2/m (No. 12), 38 atoms in the conventional cell
Cell: a = 13.619 Å, b = 3.929 Å, c = 15.734 Å, β = 109.83 °
K ×4 at 0.5295 0.5000 0.2692; neighbours 8 S at 3.14–3.79 Å
Ho ×4 at 0.8458 0.5000 0.4453; neighbours 6 S at 2.65–2.79 Å
Ho ×4 at 0.2670 0.5000 0.8944; neighbours 6 S at 2.65–2.76 Å
Cu ×4 at 0.2458 0.0000 0.7290; neighbours 4 S at 2.35–2.45 Å
Cu ×4 at 0.4304 0.0000 0.0392; neighbours 4 S at 2.34–2.48 Å
S ×4 at 0.1482 0.5000 0.7213; neighbours 2 Cu at 2.35 Å, 2 Ho at 2.65 Å, 2 K at 3.16 Å
S ×4 at 0.6096 0.0000 0.1271; neighbours 3 Cu at 2.36–2.48 Å, 2 Ho at 2.68 Å, 2 K at 3.42 Å
S ×4 at 0.2995 0.0000 0.6022; neighbours 1 Cu at 2.35 Å, 3 Ho at 2.71–2.75 Å, 2 K at 3.19 Å
S ×4 at 0.3598 0.5000 0.0756; neighbours 2 Cu at 2.34 Å, 3 Ho at 2.70–2.76 Å, 1 K at 3.14 Å
S ×2 at 0.0000 0.0000 0.5000; neighbours 4 Ho at 2.79 Å, 2 K at 3.79 Å
Volume 396.0 Å³ per formula unit, formation energy -738 kcal/mol

### KCuHo2S4
Space group Cmcm (No. 63), 32 atoms in the conventional cell
Cell: a = 3.929 Å, b = 13.319 Å, c = 13.591 Å
K ×4 at 0.5000 0.3888 0.2500; neighbours 8 S at 3.08–3.71 Å
Ho ×8 at 0.0000 0.3665 0.9360; neighbours 6 S at 2.68–2.79 Å
Cu ×4 at 0.5000 0.3378 0.7500; neighbours 4 S at 2.33 Å
S ×4 at 0.0000 0.0000 0.5000; neighbours 4 Ho at 2.79 Å, 2 K at 3.71 Å
S ×8 at 0.0000 0.2634 0.1098; neighbours 1 Cu at 2.33 Å, 3 Ho at 2.69–2.73 Å, 2 K at 3.21 Å
S ×4 at 0.0000 0.4334 0.7500; neighbours 2 Cu at 2.34 Å, 2 Ho at 2.68 Å, 2 K at 3.08 Å
Volume 177.8 Å³ per formula unit, formation energy -357 kcal/mol

---

## Relaxed crystal structures (±0.05 eV per atom)

### KCuHo2Se4
Space group Cmcm (No. 63), 32 atoms in the conventional cell
Cell: a = 4.084 Å, b = 13.830 Å, c = 14.165 Å
K ×4 at 0.5000 0.3862 0.7500; neighbours 8 Se at 3.18–3.88 Å
Ho ×8 at 0.5000 0.1337 0.9346; neighbours 6 Se at 2.80–2.91 Å
Cu ×4 at 0.0000 0.1594 0.7500; neighbours 4 Se at 2.44 Å
Se ×4 at 0.0000 0.4378 0.2500; neighbours 2 Cu at 2.44 Å, 2 Ho at 2.80 Å, 2 K at 3.18 Å
Se ×8 at 0.5000 0.2346 0.3892; neighbours 1 Cu at 2.46 Å, 3 Ho at 2.81–2.86 Å, 2 K at 3.29 Å
Se ×4 at 0.5000 0.5000 0.5000; neighbours 4 Ho at 2.91 Å, 2 K at 3.88 Å
Volume 200.0 Å³ per formula unit, formation energy −14.18 eV per formula unit

### LiCuHo2Si4O12
Space group Cm (No. 8), 40 atoms in the conventional cell
Cell: a = 7.088 Å, b = 14.039 Å, c = 4.959 Å, β = 101.45 °
Li ×2 at 0.3037 0.5000 0.9480; neighbours 3 O at 1.92–2.00 Å
Ho ×4 at 0.4798 0.2834 0.9923; neighbours 7 O at 2.20–3.21 Å
Cu ×2 at 0.6895 0.5000 0.0436; neighbours 3 O at 1.97–2.04 Å
Si ×4 at 0.7698 0.3919 0.5567; neighbours 4 O at 1.60–1.67 Å
Si ×4 at 0.6916 0.1072 0.4239; neighbours 4 O at 1.59–1.67 Å
O ×4 at 0.6083 0.3955 0.2823; neighbours 1 Si at 1.60 Å, 1 Cu at 2.04 Å, 1 Ho at 2.20 Å
O ×4 at 0.8375 0.1045 0.7128; neighbours 1 Si at 1.59 Å, 1 Li at 1.92 Å, 1 Ho at 2.20 Å
O ×2 at 0.1818 0.5000 0.2784; neighbours 2 Si at 1.67 Å, 1 Li at 2.00 Å
O ×2 at 0.7901 0.5000 0.7001; neighbours 2 Si at 1.67 Å, 1 Cu at 1.97 Å
O ×4 at 0.7256 0.1850 0.1996; neighbours 1 Si at 1.61 Å, 2 Ho at 2.29 Å
O ×4 at 0.7384 0.3163 0.7867; neighbours 1 Si at 1.61 Å, 2 Ho at 2.29–2.31 Å
O ×4 at 0.9767 0.3665 0.4789; neighbours 2 Si at 1.63 Å, 1 Ho at 3.21 Å
Volume 241.8 Å³ per formula unit, formation energy −62.84 eV per formula unit

### HoLuCu2
Space group Fm-3m (No. 225), 16 atoms in the conventional cell
Cell: a = 6.804 Å
Ho ×4 at 0.5000 0.0000 0.0000; neighbours 8 Cu at 2.95 Å, 6 Lu at 3.40 Å
Lu ×4 at 0.5000 0.5000 0.0000; neighbours 8 Cu at 2.95 Å, 6 Ho at 3.40 Å
Cu ×8 at 0.2500 0.2500 0.7500; neighbours 4 Lu at 2.95 Å, 4 Ho at 2.95 Å
Volume 78.7 Å³ per formula unit, formation energy −1.00 eV per formula unit
Same arrangement of atoms: NaAuZn2, CaHg2In, BaHg2Pb, Be2PtAu

### CuHoMo2O8
Space group Pbca (No. 61), 96 atoms in the conventional cell
Cell: a = 9.621 Å, b = 14.508 Å, c = 10.145 Å
Ho ×8 at 0.7236 0.1050 0.5327; neighbours 8 O at 2.28–2.41 Å
Cu ×8 at 0.3111 0.6919 0.3189; neighbours 3 O at 1.88–2.10 Å
Mo ×8 at 0.0027 0.9444 0.7214; neighbours 4 O at 1.75–1.83 Å
Mo ×8 at 0.8258 0.1524 0.8955; neighbours 4 O at 1.74–1.80 Å
O ×8 at 0.8890 0.8731 0.8232; neighbours 1 Mo at 1.83 Å, 1 Cu at 1.88 Å, 1 Ho at 2.41 Å
O ×8 at 0.7395 0.2699 0.5073; neighbours 1 Mo at 1.80 Å, 1 Cu at 1.91 Å, 1 Ho at 2.41 Å
O ×8 at 0.1009 0.6268 0.1150; neighbours 1 Mo at 1.77 Å, 1 Ho at 2.28 Å
O ×8 at 0.7263 0.6797 0.7323; neighbours 1 Mo at 1.77 Å, 1 Cu at 2.10 Å, 1 Ho at 2.35 Å
O ×8 at 0.9105 0.4727 0.1321; neighbours 1 Mo at 1.75 Å, 1 Ho at 2.35 Å
O ×8 at 0.8844 0.4987 0.6677; neighbours 1 Mo at 1.75 Å, 1 Ho at 2.31 Å
O ×8 at 0.5057 0.3370 0.0870; neighbours 1 Mo at 1.75 Å, 1 Ho at 2.33 Å
O ×8 at 0.7213 0.5383 0.9257; neighbours 1 Mo at 1.74 Å, 1 Ho at 2.35 Å
Volume 177.0 Å³ per formula unit, formation energy −27.30 eV per formula unit

### HoNiCu4
Space group P-6m2 (No. 187), 6 atoms in the conventional cell
Cell: a = 4.947 Å, c = 4.054 Å
Ho ×1 at 0.3333 0.6667 0.0000; neighbours 15 Cu at 2.86–3.20 Å, 3 Ni at 2.86 Å, 2 Ho at 4.05 Å
Cu ×1 at 0.0000 0.0000 0.0000; neighbours 6 Cu at 2.48 Å, 3 Ho at 2.86 Å, 3 Ni at 2.86 Å
Cu ×3 at 0.8325 0.6651 0.5000; neighbours 6 Cu at 2.46–2.48 Å, 2 Ni at 2.48 Å, 4 Ho at 3.20 Å
Ni ×1 at 0.6667 0.3333 0.0000; neighbours 9 Cu at 2.48–2.86 Å, 3 Ho at 2.86 Å
Volume 85.9 Å³ per formula unit, formation energy −1.29 eV per formula unit
Same arrangement of atoms: NdCu4Al, YbCu4Ga, DyCu4Al

### CuHo2O4
Space group Cmce (No. 64), 28 atoms in the conventional cell
Cell: a = 11.595 Å, b = 5.445 Å, c = 5.442 Å
Ho ×8 at 0.3480 0.0000 0.0000; neighbours 8 O at 2.21–2.88 Å
Cu ×4 at 0.0000 0.0000 0.0000; neighbours 4 O at 1.95 Å
O ×8 at 0.0000 0.7042 0.7953; neighbours 2 Cu at 1.95 Å, 4 Ho at 2.36–2.88 Å
O ×8 at 0.2500 0.7586 0.7500; neighbours 4 Ho at 2.21–2.26 Å
Volume 85.9 Å³ per formula unit, formation energy −21.21 eV per formula unit